Li2GSiO4 in Pmn2_1 (No. 31): G = Mn, Fe, Co, Ni and Cu (computed, from a machine-learned potential, ±0.03 eV/atom)

- Li2MnSiO4: a 6.297 Å, b 5.330 Å, c 4.939 Å, G–O distance 2.05 Å, formation energy -2.693 eV/atom
- Li2FeSiO4: a 6.250 Å, b 5.290 Å, c 4.904 Å, G–O distance 1.98 Å, formation energy -2.520 eV/atom
- Li2CoSiO4: a 6.126 Å, b 5.348 Å, c 4.898 Å, G–O distance 1.97 Å, formation energy -2.483 eV/atom
- Li2NiSiO4: a 6.254 Å, b 5.255 Å, c 4.815 Å, G–O distance 1.96 Å, formation energy -2.429 eV/atom
- Li2CuSiO4: a 6.193 Å, b 5.202 Å, c 4.922 Å, G–O distance 1.92 Å, formation energy -2.315 eV/atom

---

Li2LV3O8 in Cm (No. 8): L = Ti, Cr, Mn, Fe, Co and Ni

{"compound": "Li2TiV3O8", "a (Å)": "12.071", "b (Å)": "3.919", "c (Å)": "6.455", "β (°)": "107.7", "volume per formula unit (Å³)": "145.4", "L–O distance (Å)": "1.71", "energy of formation (eV/atom)": "-2.648"}
{"compound": "Li2CrV3O8", "a (Å)": "11.872", "b (Å)": "3.945", "c (Å)": "6.363", "β (°)": "107.0", "volume per formula unit (Å³)": "142.5", "L–O distance (Å)": "1.94", "energy of formation (eV/atom)": "-2.450"}
{"compound": "Li2MnV3O8", "a (Å)": "11.751", "b (Å)": "3.937", "c (Å)": "6.531", "β (°)": "106.4", "volume per formula unit (Å³)": "144.9", "L–O distance (Å)": "1.90", "energy of formation (eV/atom)": "-2.395"}
{"compound": "Li2FeV3O8", "a (Å)": "11.910", "b (Å)": "3.934", "c (Å)": "6.444", "β (°)": "107.0", "volume per formula unit (Å³)": "144.4", "L–O distance (Å)": "1.94", "energy of formation (eV/atom)": "-2.336"}
{"compound": "Li2CoV3O8", "a (Å)": "11.838", "b (Å)": "3.936", "c (Å)": "6.426", "β (°)": "106.0", "volume per formula unit (Å³)": "143.9", "L–O distance (Å)": "1.99", "energy of formation (eV/atom)": "-2.284"}
{"compound": "Li2NiV3O8", "a (Å)": "11.782", "b (Å)": "3.943", "c (Å)": "6.381", "β (°)": "106.1", "volume per formula unit (Å³)": "142.4", "L–O distance (Å)": "1.98", "energy of formation (eV/atom)": "-2.287"}

---

Li2A3NbO8 in P4_332 (No. 212): A = Ti, V, Cr and Fe (±0.7 kcal/mol per atom)

Li2Ti3NbO8: a 8.463 Å; energy of formation -943 kcal/mol. Li2V3NbO8: a 8.396 Å; energy of formation -843 kcal/mol. Li2Cr3NbO8: a 8.339 Å; energy of formation -809 kcal/mol. Li2Fe3NbO8: a 8.431 Å; energy of formation -683 kcal/mol.